# Crystal structures (computed, ±0.03 eV per atom)

### SrCo2EuO6
Space group P4/mmm (No. 123), 10 atoms in the conventional cell
Cell: a = 3.784 Å, c = 7.446 Å
Sr ×1 at 0.0000 0.0000 0.5000; neighbours 12 O at 2.68–2.76 Å
Eu ×1 at 0.0000 0.0000 0.0000; neighbours 12 O at 2.56–2.68 Å
Co ×2 at 0.5000 0.5000 0.2515; neighbours 6 O at 1.85–1.90 Å
O ×4 at 0.0000 0.5000 0.2308; neighbours 2 Co at 1.90 Å, 2 Eu at 2.56 Å, 2 Sr at 2.76 Å
O ×1 at 0.5000 0.5000 0.0000; neighbours 2 Co at 1.87 Å, 4 Eu at 2.68 Å
O ×1 at 0.5000 0.5000 0.5000; neighbours 2 Co at 1.85 Å, 4 Sr at 2.68 Å
Volume 106.6 Å³ per formula unit, formation energy -21.02 eV per formula unit

### SrCo4EuO12
Space group P4/mmm (No. 123), 18 atoms in the conventional cell
Cell: a = 5.272 Å, c = 7.420 Å
Sr ×1 at 0.0000 0.0000 0.5000; neighbours 12 O at 2.64–2.73 Å
Eu ×1 at 0.5000 0.5000 0.0000; neighbours 12 O at 2.53–2.64 Å
Co ×4 at 0.0000 0.5000 0.7473; neighbours 6 O at 1.84–1.87 Å
O ×8 at 0.2572 0.2572 0.2385; neighbours 2 Co at 1.87 Å, 1 Eu at 2.53 Å, 1 Sr at 2.73 Å
O ×2 at 0.0000 0.5000 0.5000; neighbours 2 Co at 1.84 Å, 2 Sr at 2.64 Å
O ×2 at 0.0000 0.5000 0.0000; neighbours 2 Co at 1.87 Å, 2 Eu at 2.64 Å
Volume 206.2 Å³ per formula unit, formation energy -21.46 eV per formula unit

### CoEu2WO6
Space group Fm-3m (No. 225), 40 atoms in the conventional cell
Cell: a = 7.890 Å
Eu ×8 at 0.2500 0.2500 0.7500; neighbours 12 O at 2.79 Å
Co ×4 at 0.5000 0.0000 0.0000; neighbours 6 O at 2.04 Å
W ×4 at 0.5000 0.5000 0.0000; neighbours 6 O at 1.91 Å
O ×24 at 0.2582 0.5000 0.0000; neighbours 1 W at 1.91 Å, 1 Co at 2.04 Å, 4 Eu at 2.79 Å
Volume 122.8 Å³ per formula unit, formation energy -26.33 eV per formula unit